# Crystal structures (calculated, machine-learned potential, ±1.5 kcal/mol per atom)

Sc13Os3Br16
Space group Pnnm (No. 58), 64 atoms in the conventional cell
Cell: a = 10.511 Å, b = 18.729 Å, c = 8.913 Å
Sc ×8 at 0.6063 0.3949 0.8214; neighbours 4 Br at 2.67–3.27 Å
Sc ×8 at 0.3174 0.4386 0.8198; neighbours 4 Br at 2.77–3.28 Å
Sc ×4 at 0.2916 0.5298 0.5000; neighbours 4 Br at 2.72–2.91 Å
Sc ×4 at 0.4440 0.3801 0.5000; neighbours 4 Br at 2.79–2.80 Å
Sc ×2 at 0.0000 0.5000 0.0000; neighbours 6 Br at 2.69–2.72 Å
Os ×4 at 0.5000 0.5000 0.6612; neighbours 2 Os at 2.87–3.02 Å
Os ×2 at 0.5000 0.5000 0.0000; neighbours 2 Os at 3.02 Å
Br ×4 at 0.1296 0.3764 0.0000; neighbours 3 Sc at 2.69–2.80 Å
Br ×8 at 0.4083 0.3023 0.7643; neighbours 3 Sc at 2.76–2.80 Å
Br ×8 at 0.1398 0.5534 0.7686; neighbours 4 Sc at 2.72–2.91 Å
Br ×4 at 0.7154 0.2986 0.0000; neighbours 2 Sc at 2.67 Å
Br ×4 at 0.1796 0.3991 0.5000; neighbours 4 Sc at 2.72–3.28 Å
Br ×4 at 0.3098 0.6748 0.5000; neighbours 4 Sc at 2.72–3.27 Å
Volume 877.3 Å³ per formula unit, formation energy -1060 kcal/mol

MgV4O5F7
Space group P1 (No. 1), 17 atoms in the conventional cell
Cell: a = 5.035 Å, b = 5.375 Å, c = 8.693 Å, α = 72.58 °, β = 73.33 °, γ = 62.67 °
Mg ×1 at 0.4572 0.2475 0.8443; neighbours 3 O at 1.96–2.09 Å, 3 F at 1.99–2.06 Å
V ×1 at 0.7957 0.7303 0.7292; neighbours 3 O at 1.66–1.96 Å, 3 F at 2.03–2.16 Å
V ×1 at 0.5010 0.5230 0.4849; neighbours 3 O at 1.68–1.98 Å, 3 F at 1.93–2.04 Å
V ×1 at 0.2208 0.2559 0.2434; neighbours 2 O at 1.68–1.91 Å, 4 F at 1.92–1.97 Å
V ×1 at 0.9824 0.9828 0.0085; neighbours 2 O at 1.80–2.11 Å, 4 F at 1.92–2.07 Å
O ×1 at 0.8005 0.8584 0.9166; neighbours 2 V at 1.80–1.96 Å, 1 Mg at 2.07 Å
O ×1 at 0.8016 0.4399 0.3325; neighbours 2 V at 1.68–1.91 Å
O ×1 at 0.2147 0.5506 0.6860; neighbours 2 V at 1.85–1.92 Å, 1 Mg at 1.96 Å
O ×1 at 0.1886 0.1915 0.0739; neighbours 2 V at 1.68–2.11 Å, 1 Mg at 2.09 Å
O ×1 at 0.6851 0.6827 0.5818; neighbours 2 V at 1.66–1.98 Å
F ×1 at 0.3007 0.3393 0.4255; neighbours 2 V at 1.94 Å
F ×1 at 0.3232 0.9590 0.8245; neighbours 2 V at 1.97–2.16 Å, 1 Mg at 2.02 Å
F ×1 at 0.7376 0.3815 0.8811; neighbours 1 Mg at 1.99 Å, 2 V at 2.04–2.07 Å
F ×1 at 0.7290 0.1414 0.6265; neighbours 2 V at 2.03–2.04 Å, 1 Mg at 2.06 Å
F ×1 at 0.2389 0.8945 0.3818; neighbours 2 V at 1.93 Å
F ×1 at 0.2351 0.6166 0.1309; neighbours 2 V at 1.92–1.96 Å
F ×1 at 0.6690 0.0749 0.1966; neighbours 2 V at 1.92–1.97 Å
Volume 196.3 Å³ per formula unit, formation energy -1117 kcal/mol

UNiGa3
Space group I-4m2 (No. 119), 10 atoms in the conventional cell
Cell: a = 4.034 Å, c = 10.461 Å
U ×2 at 0.0000 0.0000 0.5000; neighbours 12 Ga at 3.10–3.30 Å, 4 Ni at 3.30 Å, 4 U at 4.03 Å
Ga ×4 at 0.5000 0.5000 0.6161; neighbours 3 Ga at 2.43–2.46 Å, 2 Ni at 2.46 Å, 4 U at 3.10 Å
Ga ×2 at 0.0000 0.5000 0.7500; neighbours 4 Ga at 2.46 Å, 4 Ni at 2.85 Å, 4 U at 3.30 Å
Ni ×2 at 0.5000 0.0000 0.7500; neighbours 8 Ga at 2.46–2.85 Å, 4 U at 3.30 Å
Volume 85.1 Å³ per formula unit, formation energy -46 kcal/mol
Same arrangement of atoms: SmAgGa3, MgEuGa3, NdCuGa3, SmNiGa3

# ScOsAl2 polymorphs (±0.6 kcal/mol)

1) Fm-3m, 61.1 Å³ per formula unit, relative energy 0.0 kcal/mol
   Sc: 8 Al at 2.71 Å, 6 Os at 3.13 Å
   Al: 4 Sc at 2.71 Å, 4 Os at 2.71 Å
   Os: 8 Al at 2.71 Å, 6 Sc at 3.13 Å

2) C2/m, 65.9 Å³ per formula unit, relative energy 9.9 kcal/mol
   Sc: 8 Al at 2.77–3.56 Å, 4 Os at 2.91 Å, 2 Sc at 3.15 Å
   Al: 3 Os at 2.59–2.76 Å, 2 Al at 2.60 Å, 4 Sc at 2.77–3.56 Å
   Os: 6 Al at 2.59–2.76 Å, 4 Sc at 2.91 Å, 2 Os at 3.15 Å

# ScXOs2 (Fm-3m), X = V, Nb and Ta (±5 kJ/mol per atom)

compound  a (Å)  volume per formula unit (Å³)  formation energy from the elements (kJ/mol)
ScVOs2    6.185  59.2                          -131
ScNbOs2   6.344  63.8                          -170
ScTaOs2   6.339  63.7                          -212

# ScOs3 polymorphs (±0.6 kcal/mol)

a) I4/mmm, 60.4 Å³ per formula unit, relative energy 1.0 kcal/mol
   Sc: 12 Os at 2.75–2.79 Å, 4 Sc at 3.89 Å
   Os: 8 Os at 2.75–2.79 Å, 4 Sc at 2.79 Å
   Os: 4 Sc at 2.75 Å, 8 Os at 2.79 Å

b) Pm-3m, 60.4 Å³ per formula unit, relative energy 0.0 kcal/mol
   Sc: 12 Os at 2.77 Å, 6 Sc at 3.92 Å
   Os: 4 Sc at 2.77 Å, 8 Os at 2.77 Å

# Lowest-energy products of mixtures of solids, 0 K

OsSe2 + Sm2Se3: no products of lower energy found
HgF2 + Be ⟶ Hg + BeF2   -589 ± 8 kJ/mol

OsSe2 + NiSe: no products of lower energy found

AcN + Li3N: no products of lower energy found

DyI3 + In: no products of lower energy found

2 US3 + Os ⟶ OsS2 + 2 US2
Formation energies (kJ/mol): US3 -549; Os 0; OsS2 -139; US2 -530.
ΔE = 1×(-139) + 2×(-530) − 2×(-549) − 1×(0) = -101 ± 80 kJ/mol

SrI2 + Pb: no products of lower energy found

SrBr2 + PBr3: no products of lower energy found